## Relaxed crystal structures (computed, from a machine-learned potential, ±0.03 eV per atom)

### LiMn2P2O8
Space group Pca2_1 (No. 29), 52 atoms in the conventional cell
Cell: a = 10.024 Å, b = 4.796 Å, c = 14.065 Å
Li ×4; neighbours 4 O at 1.91–2.01 Å
Mn ×4; neighbours 4 O at 1.81–1.95 Å
Mn ×4; neighbours 4 O at 2.04–2.09 Å
P ×4; neighbours 4 O at 1.50–1.58 Å
P ×4; neighbours 4 O at 1.51–1.55 Å
O ×4; neighbours 1 P at 1.55 Å, 1 Mn at 1.84 Å
O ×4; neighbours 1 P at 1.50 Å, 1 Mn at 2.05 Å
O ×4; neighbours 1 P at 1.58 Å, 1 Mn at 1.90 Å, 1 Li at 1.96 Å
O ×4; neighbours 1 P at 1.55 Å, 1 Mn at 1.81 Å
O ×4; neighbours 1 P at 1.53 Å, 1 Li at 1.97 Å, 1 Mn at 2.07 Å
O ×4; neighbours 1 P at 1.51 Å, 1 Mn at 2.04 Å
O ×4; neighbours 1 P at 1.55 Å, 1 Mn at 1.95 Å, 1 Li at 2.01 Å
O ×4; neighbours 1 P at 1.53 Å, 1 Li at 1.91 Å, 1 Mn at 2.09 Å
Volume 169.1 Å³ per formula unit, formation energy −30.91 eV per formula unit

### LiMnP4O12
Space group P2_1 (No. 4), 36 atoms in the conventional cell
Cell: a = 5.138 Å, b = 13.159 Å, c = 7.118 Å, β = 100.67 °
Li ×2; neighbours 3 O at 1.83–2.09 Å
Mn ×2; neighbours 6 O at 1.89–2.20 Å
P ×2; neighbours 4 O at 1.47–1.58 Å
P ×2; neighbours 4 O at 1.47–1.58 Å
P ×2; neighbours 4 O at 1.46–1.60 Å
P ×2; neighbours 4 O at 1.46–1.61 Å
O ×2; neighbours 2 P at 1.58 Å
O ×2; neighbours 2 P at 1.58–1.60 Å
O ×2; neighbours 2 P at 1.58–1.61 Å
O ×2; neighbours 1 P at 1.46 Å, 1 Li at 1.83 Å
O ×2; neighbours 2 P at 1.58 Å
O ×2; neighbours 1 P at 1.52 Å, 1 Mn at 1.94 Å, 1 Li at 2.09 Å
O ×2; neighbours 1 P at 1.50 Å, 1 Mn at 1.89 Å
O ×2; neighbours 1 P at 1.47 Å, 1 Mn at 2.15 Å
O ×2; neighbours 1 P at 1.47 Å, 1 Mn at 2.20 Å
O ×2; neighbours 1 P at 1.50 Å, 1 Mn at 1.89 Å
O ×2; neighbours 1 P at 1.51 Å, 1 Mn at 1.93 Å
O ×2; neighbours 1 P at 1.46 Å, 1 Li at 1.87 Å
Volume 236.5 Å³ per formula unit, formation energy −43.16 eV per formula unit

### LiMnPO4
Space group P-1 (No. 2), 14 atoms in the conventional cell
Cell: a = 4.872 Å, b = 5.253 Å, c = 6.062 Å, α = 88.33 °, β = 72.08 °, γ = 78.86 °
Li ×2; neighbours 4 O at 1.87–2.05 Å
Mn ×2; neighbours 6 O at 2.13–2.23 Å
P ×2; neighbours 4 O at 1.52–1.55 Å
O ×2; neighbours 1 P at 1.54 Å, 2 Mn at 2.14–2.22 Å
O ×2; neighbours 1 P at 1.55 Å, 1 Li at 2.00 Å, 2 Mn at 2.20–2.23 Å
O ×2; neighbours 1 P at 1.52 Å, 1 Li at 1.87 Å, 1 Mn at 2.13 Å
O ×2; neighbours 1 P at 1.55 Å, 2 Li at 1.94–2.05 Å, 1 Mn at 2.20 Å
Volume 72.4 Å³ per formula unit, formation energy −18.00 eV per formula unit

### Li2MnP2O8
Space group P-1 (No. 2), 26 atoms in the conventional cell
Cell: a = 4.632 Å, b = 5.632 Å, c = 9.829 Å, α = 89.88 °, β = 89.08 °, γ = 88.33 °
Li ×1; neighbours 6 O at 2.15–2.17 Å
Li ×2; neighbours 6 O at 2.00–2.28 Å
Li ×1; neighbours 6 O at 1.98–2.10 Å
Mn ×2; neighbours 6 O at 1.86–1.94 Å
P ×2; neighbours 4 O at 1.49–1.59 Å
P ×2; neighbours 4 O at 1.48–1.58 Å
O ×2; neighbours 1 P at 1.49 Å, 2 Li at 2.02–2.17 Å
O ×2; neighbours 1 P at 1.53 Å, 1 Mn at 1.93 Å, 1 Li at 2.17 Å
O ×2; neighbours 1 P at 1.59 Å, 1 Mn at 1.91 Å, 2 Li at 2.00–2.15 Å
O ×2; neighbours 1 P at 1.56 Å, 1 Mn at 1.92 Å, 1 Li at 2.02 Å
O ×2; neighbours 1 P at 1.55 Å, 1 Mn at 1.91 Å, 1 Li at 2.28 Å
O ×2; neighbours 1 P at 1.58 Å, 1 Mn at 1.94 Å, 2 Li at 2.05–2.16 Å
O ×2; neighbours 1 P at 1.48 Å, 2 Li at 1.98–2.00 Å
O ×2; neighbours 1 P at 1.57 Å, 1 Mn at 1.86 Å, 1 Li at 2.10 Å
Volume 128.2 Å³ per formula unit, formation energy −30.73 eV per formula unit

* * *

## Relaxed crystal structures (±3 kJ/mol per atom)

Li5Mn2P3O12
Space group P-1 (No. 2), 44 atoms in the conventional cell
Cell: a = 8.463 Å, b = 8.491 Å, c = 8.786 Å, α = 97.81 °, β = 108.70 °, γ = 117.99 °
Li ×2 at 0.1407 0.1867 0.4143; neighbours 4 O at 1.87–2.02 Å
Li ×2 at 0.0487 0.7129 0.1142; neighbours 4 O at 1.95–2.26 Å
Li ×2 at 0.5998 0.2078 0.8773; neighbours 3 O at 1.87–1.90 Å
Li ×2 at 0.7830 0.4748 0.4073; neighbours 4 O at 1.86–2.42 Å
Li ×2 at 0.9472 0.0344 0.1094; neighbours 5 O at 1.84–2.30 Å
Mn ×2 at 0.6445 0.5891 0.8268; neighbours 4 O at 2.03–2.06 Å
Mn ×2 at 0.2052 0.8579 0.5321; neighbours 6 O at 2.11–2.39 Å
P ×2 at 0.2336 0.2292 0.7666; neighbours 4 O at 1.53 Å
P ×2 at 0.0019 0.4173 0.2361; neighbours 4 O at 1.52–1.57 Å
P ×2 at 0.3715 0.1060 0.2932; neighbours 4 O at 1.53–1.55 Å
O ×2 at 0.2941 0.0780 0.4298; neighbours 1 P at 1.54 Å, 1 Li at 1.90 Å, 1 Mn at 2.11 Å
O ×2 at 0.1877 0.0173 0.1211; neighbours 1 P at 1.54 Å, 3 Li at 1.84–2.26 Å
O ×2 at 0.8153 0.7216 0.0867; neighbours 1 P at 1.54 Å, 2 Li at 1.95–2.30 Å, 1 Mn at 2.06 Å
O ×2 at 0.8539 0.7126 0.3798; neighbours 1 P at 1.53 Å, 2 Li at 1.87–1.89 Å, 1 Mn at 2.39 Å
O ×2 at 0.4602 0.3305 0.8312; neighbours 1 P at 1.54 Å, 1 Li at 1.90 Å, 1 Mn at 2.03 Å
O ×2 at 0.1408 0.6354 0.3103; neighbours 1 P at 1.54 Å, 1 Li at 1.98 Å, 1 Mn at 2.24 Å
O ×2 at 0.5057 0.3210 0.3276; neighbours 1 P at 1.55 Å, 1 Li at 1.88 Å, 1 Mn at 2.03 Å
O ×2 at 0.8613 0.3543 0.0489; neighbours 1 P at 1.52 Å, 2 Li at 1.87–1.96 Å
O ×2 at 0.1409 0.0141 0.7077; neighbours 1 P at 1.54 Å, 2 Li at 1.95–1.99 Å, 1 Mn at 2.26 Å
O ×2 at 0.8948 0.3480 0.3468; neighbours 1 P at 1.53 Å, 2 Li at 1.86–2.42 Å, 1 Mn at 2.14 Å
O ×2 at 0.1292 0.3281 0.2478; neighbours 1 P at 1.57 Å, 2 Li at 2.02–2.11 Å, 1 Mn at 2.06 Å
O ×2 at 0.4901 0.0154 0.2912; neighbours 1 P at 1.53 Å, 1 Li at 1.88 Å, 1 Mn at 2.14 Å
Volume 248.1 Å³ per formula unit, formation energy -5459 kJ/mol

LiMn2P2O8
Space group P1 (No. 1), 39 atoms in the conventional cell
Cell: a = 6.580 Å, b = 8.360 Å, c = 8.616 Å, α = 91.87 °, β = 108.76 °, γ = 108.25 °
Li ×1 at 0.7479 0.9961 0.0466; neighbours 5 O at 2.06–2.46 Å
Li ×1 at 0.2716 0.0026 0.9426; neighbours 4 O at 2.01–2.20 Å
Li ×1 at 0.9635 0.5209 0.5158; neighbours 5 O at 2.04–2.28 Å
Mn ×1 at 0.3790 0.9436 0.6127; neighbours 6 O at 1.89–2.22 Å
Mn ×1 at 0.7331 0.7121 0.2808; neighbours 6 O at 2.11–2.39 Å
Mn ×1 at 0.8680 0.6218 0.9473; neighbours 6 O at 1.86–2.18 Å
Mn ×1 at 0.1428 0.3833 0.0645; neighbours 6 O at 1.87–2.19 Å
Mn ×1 at 0.2386 0.2828 0.7102; neighbours 6 O at 2.07–2.38 Å
Mn ×1 at 0.6507 0.0746 0.3716; neighbours 6 O at 2.05–2.36 Å
P ×1 at 0.3723 0.6657 0.8800; neighbours 4 O at 1.51–1.56 Å
P ×1 at 0.7559 0.3002 0.7151; neighbours 4 O at 1.51–1.56 Å
P ×1 at 0.8847 0.8680 0.6659; neighbours 4 O at 1.51–1.56 Å
P ×1 at 0.1200 0.1230 0.3333; neighbours 4 O at 1.50–1.56 Å
P ×1 at 0.2474 0.7011 0.2961; neighbours 4 O at 1.52–1.55 Å
P ×1 at 0.6215 0.3341 0.1098; neighbours 4 O at 1.51–1.55 Å
O ×1 at 0.3915 0.8481 0.8413; neighbours 1 P at 1.55 Å, 2 Li at 2.01–2.35 Å, 1 Mn at 2.14 Å
O ×1 at 0.9640 0.2678 0.8391; neighbours 1 P at 1.55 Å, 2 Mn at 1.95–2.38 Å
O ×1 at 0.1988 0.6004 0.9719; neighbours 1 P at 1.56 Å, 2 Mn at 1.98–2.18 Å
O ×1 at 0.7817 0.2856 0.5478; neighbours 1 P at 1.51 Å, 1 Li at 2.04 Å, 1 Mn at 2.05 Å
O ×1 at 0.6808 0.4489 0.2690; neighbours 1 P at 1.51 Å, 1 Mn at 2.11 Å, 1 Li at 2.24 Å
O ×1 at 0.6089 0.6833 0.0056; neighbours 1 P at 1.54 Å, 2 Mn at 2.12–2.22 Å, 1 Li at 2.46 Å
O ×1 at 0.8872 0.9796 0.2980; neighbours 1 P at 1.55 Å, 1 Li at 2.09 Å, 2 Mn at 2.12–2.20 Å
O ×1 at 0.8427 0.7182 0.5423; neighbours 1 P at 1.51 Å, 1 Li at 2.08 Å, 1 Mn at 2.13 Å
O ×1 at 0.7421 0.4781 0.7453; neighbours 1 P at 1.54 Å, 1 Mn at 1.86 Å
O ×1 at 0.3160 0.0502 0.3993; neighbours 1 P at 1.55 Å, 2 Mn at 2.05–2.24 Å
O ×1 at 0.5328 0.1720 0.7267; neighbours 1 P at 1.56 Å, 2 Mn at 1.91–2.36 Å
O ×1 at 0.9258 0.8275 0.8468; neighbours 1 P at 1.56 Å, 1 Mn at 1.94 Å, 1 Li at 2.15 Å
O ×1 at 0.1060 0.1734 0.1584; neighbours 1 P at 1.56 Å, 1 Mn at 1.94 Å, 1 Li at 2.22 Å
O ×1 at 0.4655 0.8157 0.2762; neighbours 1 P at 1.52 Å, 2 Mn at 2.11–2.18 Å
O ×1 at 0.6926 0.9438 0.6133; neighbours 1 P at 1.53 Å, 2 Mn at 2.06–2.36 Å
O ×1 at 0.2422 0.5171 0.2706; neighbours 1 P at 1.54 Å, 1 Mn at 1.87 Å
O ×1 at 0.1437 0.2655 0.4555; neighbours 1 P at 1.50 Å, 1 Mn at 2.07 Å
O ×1 at 0.1130 0.0089 0.6808; neighbours 1 P at 1.56 Å, 2 Mn at 2.15–2.22 Å, 1 Li at 2.17 Å
O ×1 at 0.3910 0.3244 0.9817; neighbours 1 P at 1.54 Å, 2 Mn at 2.16–2.19 Å
O ×1 at 0.2931 0.5423 0.7239; neighbours 1 P at 1.51 Å, 1 Mn at 2.08 Å, 1 Li at 2.28 Å
O ×1 at 0.2348 0.7320 0.4707; neighbours 1 P at 1.55 Å, 1 Mn at 1.89 Å, 1 Li at 2.23 Å
O ×1 at 0.8113 0.4078 0.0352; neighbours 1 P at 1.55 Å, 2 Mn at 1.94–2.19 Å
O ×1 at 0.0339 0.7306 0.1761; neighbours 1 P at 1.55 Å, 2 Mn at 1.94–2.39 Å
O ×1 at 0.6035 0.1490 0.1320; neighbours 1 P at 1.54 Å, 2 Li at 2.06–2.20 Å, 1 Mn at 2.13 Å
Volume 140.5 Å³ per formula unit, formation energy -3077 kJ/mol